Crystal structure (calculated, machine-learned potential, ±3 kJ/mol per atom)

NaCSbO2F3
Space group C2/c (No. 15), 64 atoms in the conventional cell
Cell: a = 17.079 Å, b = 6.307 Å, c = 8.122 Å, β = 98.24 °
Na ×8 at 0.7093 0.6151 0.3220; neighbours 5 F at 2.20–2.30 Å, 1 O at 2.46 Å
Sb ×8 at 0.1051 0.6226 0.3875; neighbours 3 F at 1.94–2.01 Å, 1 O at 2.32 Å
C ×8 at 0.0324 0.0728 0.4713; neighbours 2 O at 1.24–1.26 Å, 1 C at 1.56 Å
O ×8 at 0.0299 0.7359 0.0057; neighbours 1 C at 1.24 Å
O ×8 at 0.9176 0.0154 0.6067; neighbours 1 C at 1.26 Å, 1 Sb at 2.32 Å, 1 Na at 2.46 Å
F ×8 at 0.8041 0.7662 0.1891; neighbours 1 Sb at 1.97 Å, 2 Na at 2.21–2.28 Å
F ×8 at 0.6329 0.1916 0.6208; neighbours 1 Sb at 1.94 Å, 1 Na at 2.29 Å
F ×8 at 0.8080 0.4121 0.0451; neighbours 1 Sb at 2.01 Å, 2 Na at 2.20–2.30 Å
Volume 108.2 Å³ per formula unit, formation energy -1627 kJ/mol

* * *

Crystal structures (±1.5 kcal/mol per atom)

### Yb3U
Space group I4/mmm (No. 139), 8 atoms in the conventional cell
Cell: a = 5.069 Å, c = 10.074 Å
Yb ×4 at 0.5000 0.0000 0.7500; neighbours 4 U at 3.57 Å, 8 Yb at 3.57 Å
Yb ×2 at 0.5000 0.5000 0.0000; neighbours 8 Yb at 3.57 Å, 4 U at 3.58 Å
U ×2 at 0.5000 0.5000 0.5000; neighbours 12 Yb at 3.57 Å
Volume 129.4 Å³ per formula unit, formation energy 38 kcal/mol
Same arrangement of atoms: NiAg3, MgPb3, AgIn3, Pr3Eu

### ZnH3B3O7
Space group P2_1/c (No. 14), 56 atoms in the conventional cell
Cell: a = 6.823 Å, b = 9.741 Å, c = 8.639 Å, β = 122.18 °
Zn ×4 at 0.7233 0.2150 0.1556; neighbours 4 O at 1.92–1.96 Å
B ×4 at 0.3935 0.3366 0.7892; neighbours 4 O at 1.43–1.52 Å
B ×4 at 0.2655 0.3281 0.0148; neighbours 3 O at 1.35–1.38 Å
B ×4 at 0.0783 0.4890 0.7498; neighbours 4 O at 1.44–1.48 Å
H ×4 at 0.8003 0.0285 0.9742; neighbours 1 O at 0.98 Å
H ×4 at 0.0697 0.3423 0.2136; neighbours 1 O at 0.98 Å
H ×4 at 0.7225 0.0785 0.4018; neighbours 1 O at 0.97 Å
O ×4 at 0.4228 0.2902 0.9678; neighbours 2 B at 1.38–1.52 Å, 1 Zn at 1.96 Å
O ×4 at 0.1040 0.4250 0.9135; neighbours 2 B at 1.36–1.47 Å
O ×4 at 0.2738 0.4651 0.7328; neighbours 2 B at 1.43 Å
O ×4 at 0.2728 0.2232 0.6632; neighbours 2 B at 1.35–1.46 Å
O ×4 at 0.8567 0.0667 0.0965; neighbours 1 H at 0.98 Å, 1 B at 1.48 Å, 1 Zn at 1.92 Å
O ×4 at 0.9515 0.3615 0.2424; neighbours 1 H at 0.98 Å, 1 B at 1.48 Å, 1 Zn at 1.94 Å
O ×4 at 0.6290 0.1535 0.3229; neighbours 1 H at 0.97 Å, 1 B at 1.48 Å, 1 Zn at 1.96 Å
Volume 121.5 Å³ per formula unit, formation energy -682 kcal/mol

### Mn2RhSi
Space group Fm-3m (No. 225), 16 atoms in the conventional cell
Cell: a = 6.013 Å
Mn ×8 at 0.7500 0.7500 0.7500; neighbours 4 Rh at 2.60 Å, 4 Si at 2.60 Å, 6 Mn at 3.01 Å
Si ×4 at 0.5000 0.0000 0.5000; neighbours 8 Mn at 2.60 Å, 6 Rh at 3.01 Å
Rh ×4 at 0.5000 0.0000 0.0000; neighbours 8 Mn at 2.60 Å, 6 Si at 3.01 Å
Volume 54.4 Å³ per formula unit, formation energy -18 kcal/mol
Same arrangement of atoms: ErTmAg2, CaAg2Sn, Ta2CrRu, TiFe2Ge

### MgMo2WTe4S2
Space group Pm (No. 6), 10 atoms in the conventional cell
Cell: a = 3.368 Å, b = 23.045 Å, c = 3.368 Å, β = 120.00 °
Mg ×1 at 0.6900 0.0000 0.2917; neighbours 2 Te at 3.10 Å, 6 Mg at 3.37 Å
Te ×2 at 0.6952 0.8656 0.2968; neighbours 3 Mo at 2.69 Å, 1 Mg at 3.10 Å
Te ×2 at 0.6958 0.2957 0.2951; neighbours 3 Mo at 2.69 Å
Mo ×2 at 0.3627 0.7851 0.6307; neighbours 6 Te at 2.69 Å, 6 Mo at 3.37 Å
W ×1 at 0.6979 0.5000 0.3035; neighbours 6 S at 2.45 Å
S ×2 at 0.3652 0.4349 0.6372; neighbours 3 W at 2.45 Å
Volume 226.4 Å³ per formula unit, formation energy -87 kcal/mol